Relaxed crystal structures (calculated, ±0.7 kcal/mol per atom)

### CuPO4
Space group P2_1/c (No. 14), 24 atoms in the conventional cell
Cell: a = 4.691 Å, b = 9.057 Å, c = 7.212 Å, β = 119.62 °
Cu ×4 at 0.5236 0.7422 0.4211; neighbours 5 O at 1.79–2.10 Å
P ×4 at 0.0942 0.4334 0.2722; neighbours 4 O at 1.49–1.59 Å
O ×4 at 0.8504 0.4095 0.7608; neighbours 1 P at 1.49 Å, 1 Cu at 2.10 Å
O ×4 at 0.3754 0.3246 0.2928; neighbours 1 P at 1.59 Å, 2 Cu at 1.97 Å
O ×4 at 0.2492 0.6100 0.8967; neighbours 1 P at 1.51 Å, 1 Cu at 1.81 Å
O ×4 at 0.8428 0.8925 0.9982; neighbours 1 P at 1.58 Å, 1 Cu at 1.79 Å
Volume 66.6 Å³ per formula unit, formation energy −213 kcal/mol

### Cu5P2O12
Space group P2_1/c (No. 14), 38 atoms in the conventional cell
Cell: a = 4.487 Å, b = 5.516 Å, c = 16.366 Å, β = 93.32 °
Cu ×2 at 0.5000 0.5000 0.0000; neighbours 4 O at 1.87–2.04 Å
Cu ×4 at 0.5738 0.9862 0.0844; neighbours 5 O at 1.82–2.45 Å
Cu ×4 at 0.4875 0.8191 0.2543; neighbours 6 O at 1.84–2.46 Å
P ×4 at 0.0183 0.5832 0.1314; neighbours 4 O at 1.50–1.61 Å
O ×4 at 0.6653 0.8419 0.9879; neighbours 3 Cu at 1.82–2.04 Å
O ×4 at 0.6330 0.5665 0.3184; neighbours 3 Cu at 1.84–1.94 Å
O ×4 at 0.2008 0.6385 0.0593; neighbours 1 P at 1.51 Å, 1 Cu at 1.87 Å
O ×4 at 0.8314 0.8064 0.1518; neighbours 1 P at 1.54 Å, 2 Cu at 1.84–2.35 Å
O ×4 at 0.2486 0.5681 0.2103; neighbours 1 P at 1.61 Å, 2 Cu at 1.87 Å
O ×4 at 0.8281 0.3602 0.1285; neighbours 1 P at 1.50 Å, 2 Cu at 2.45 Å
Volume 202.2 Å³ per formula unit, formation energy −536 kcal/mol

### CuP2O6
Space group P-1 (No. 2), 18 atoms in the conventional cell
Cell: a = 4.930 Å, b = 6.296 Å, c = 6.939 Å, α = 84.07 °, β = 75.31 °, γ = 75.45 °
Cu ×2 at 0.7418 0.1081 0.8860; neighbours 6 O at 1.94–2.44 Å
P ×2 at 0.2587 0.8090 0.6217; neighbours 4 O at 1.47–1.61 Å
P ×2 at 0.2426 0.3802 0.1999; neighbours 4 O at 1.48–1.58 Å
O ×2 at 0.8541 0.0341 0.2128; neighbours 1 P at 1.50 Å, 2 Cu at 1.94–2.44 Å
O ×2 at 0.5401 0.6381 0.6636; neighbours 2 P at 1.58–1.60 Å
O ×2 at 0.1942 0.6026 0.1038; neighbours 1 P at 1.48 Å, 1 Cu at 1.94 Å
O ×2 at 0.0436 0.6484 0.6480; neighbours 2 P at 1.57–1.61 Å
O ×2 at 0.3202 0.8880 0.4125; neighbours 1 P at 1.47 Å, 1 Cu at 2.17 Å
O ×2 at 0.6527 0.8085 0.9398; neighbours 1 P at 1.51 Å, 2 Cu at 1.99–2.02 Å
Volume 100.7 Å³ per formula unit, formation energy −439 kcal/mol

### Cu3P2O8
Space group P-1 (No. 2), 13 atoms in the conventional cell
Cell: a = 4.834 Å, b = 5.274 Å, c = 6.169 Å, α = 72.27 °, β = 86.88 °, γ = 68.57 °
Cu ×2 at 0.7243 0.7768 0.6827; neighbours 5 O at 1.94–2.29 Å
Cu ×1 at 0.0000 0.0000 0.0000; neighbours 4 O at 1.91–1.97 Å
P ×2 at 0.6408 0.6488 0.2215; neighbours 4 O at 1.51–1.56 Å
O ×2 at 0.6232 0.8523 0.3636; neighbours 1 P at 1.56 Å, 2 Cu at 1.94–2.01 Å
O ×2 at 0.7697 0.7742 0.9945; neighbours 1 P at 1.56 Å, 2 Cu at 1.91–1.94 Å
O ×2 at 0.6689 0.3457 0.8290; neighbours 1 P at 1.53 Å, 2 Cu at 1.97–2.29 Å
O ×2 at 0.8458 0.3477 0.3426; neighbours 1 P at 1.51 Å, 1 Cu at 1.95 Å
Volume 139.2 Å³ per formula unit, formation energy −543 kcal/mol

### CuPO4
Space group P1 (No. 1), 36 atoms in the conventional cell
Cell: a = 7.848 Å, b = 8.003 Å, c = 8.098 Å, α = 109.24 °, β = 108.02 °, γ = 108.12 °
Cu ×1 at 0.4303 0.4983 0.6973; neighbours 5 O at 1.81–2.27 Å
Cu ×1 at 0.7521 0.2538 0.8081; neighbours 4 O at 1.84–2.00 Å
Cu ×1 at 0.9398 0.2165 0.5035; neighbours 6 O at 1.87–2.24 Å
Cu ×1 at 0.1485 0.6678 0.1533; neighbours 6 O at 1.90–2.13 Å
Cu ×1 at 0.4739 0.4763 0.3163; neighbours 6 O at 1.88–2.16 Å
Cu ×1 at 0.9850 0.8368 0.5052; neighbours 6 O at 1.89–2.10 Å
P ×1 at 0.2564 0.1220 0.3964; neighbours 4 O at 1.50–1.58 Å
P ×1 at 0.8146 0.3928 0.2307; neighbours 4 O at 1.50–1.58 Å
P ×1 at 0.5973 0.8053 0.2061; neighbours 4 O at 1.49–1.55 Å
P ×1 at 0.4007 0.8149 0.5894; neighbours 4 O at 1.50–1.58 Å
P ×1 at 0.8461 0.5792 0.7187; neighbours 4 O at 1.50–1.60 Å
P ×1 at 0.1661 0.3029 0.8751; neighbours 4 O at 1.50–1.60 Å
O ×1 at 0.6809 0.0267 0.3040; neighbours 1 P at 1.49 Å, 1 Cu at 1.87 Å
O ×1 at 0.3164 0.6433 0.3748; neighbours 1 P at 1.58 Å, 2 Cu at 1.98–2.12 Å
O ×1 at 0.6726 0.7321 0.3556; neighbours 1 P at 1.55 Å, 2 Cu at 2.00–2.10 Å
O ×1 at 0.6008 0.9720 0.6416; neighbours 1 P at 1.50 Å, 1 Cu at 1.91 Å
O ×1 at 0.2874 0.9504 0.2907; neighbours 1 P at 1.50 Å, 1 Cu at 1.90 Å
O ×1 at 0.0508 0.3870 0.9770; neighbours 1 P at 1.56 Å, 2 Cu at 1.95–2.00 Å
O ×1 at 0.3967 0.7184 0.7242; neighbours 1 P at 1.53 Å, 1 Cu at 1.81 Å
O ×1 at 0.6662 0.3821 0.3168; neighbours 1 P at 1.53 Å, 1 Cu at 1.88 Å
O ×1 at 0.9788 0.7032 0.6616; neighbours 1 P at 1.50 Å, 1 Cu at 1.91 Å
O ×1 at 0.3659 0.7025 0.0800; neighbours 1 P at 1.55 Å, 1 Cu at 1.94 Å
O ×1 at 0.8130 0.3577 0.6363; neighbours 1 P at 1.58 Å, 2 Cu at 1.95–2.00 Å
O ×1 at 0.0431 0.0355 0.3905; neighbours 1 P at 1.58 Å, 2 Cu at 1.98–2.09 Å
O ×1 at 0.9224 0.6580 0.9393; neighbours 1 P at 1.52 Å, 1 Cu at 2.02 Å
O ×1 at 0.2031 0.4040 0.7407; neighbours 1 P at 1.60 Å, 2 Cu at 1.90–1.98 Å
O ×1 at 0.3576 0.3352 0.0265; neighbours 1 P at 1.50 Å, 1 Cu at 1.98 Å
O ×1 at 0.0057 0.0904 0.7116; neighbours 1 P at 1.54 Å, 2 Cu at 2.08–2.24 Å
O ×1 at 0.9761 0.3590 0.3611; neighbours 1 P at 1.54 Å, 1 Cu at 1.89 Å
O ×1 at 0.4219 0.2518 0.6199; neighbours 1 P at 1.58 Å, 1 Cu at 1.84 Å
O ×1 at 0.7051 0.2475 0.0153; neighbours 1 P at 1.50 Å, 1 Cu at 1.84 Å
O ×1 at 0.9335 0.6100 0.2623; neighbours 1 P at 1.58 Å, 2 Cu at 2.01–2.13 Å
O ×1 at 0.6332 0.5791 0.6282; neighbours 1 P at 1.60 Å, 2 Cu at 1.85–2.16 Å
O ×1 at 0.2642 0.2647 0.3102; neighbours 1 P at 1.52 Å, 1 Cu at 1.93 Å
O ×1 at 0.6265 0.7069 0.0252; neighbours 1 P at 1.54 Å, 1 Cu at 2.27 Å
O ×1 at 0.2652 0.9159 0.6067; neighbours 1 P at 1.54 Å, 1 Cu at 1.89 Å
Volume 67.6 Å³ per formula unit, formation energy −206 kcal/mol

### CuPbP2O7
Space group P2_1/c (No. 14), 44 atoms in the conventional cell
Cell: a = 5.363 Å, b = 8.176 Å, c = 13.571 Å, β = 112.78 °
Cu ×4 at 0.8167 0.1421 0.6129; neighbours 5 O at 1.94–2.25 Å
P ×4 at 0.0948 0.4643 0.3402; neighbours 4 O at 1.51–1.59 Å
P ×4 at 0.1657 0.1959 0.4870; neighbours 4 O at 1.51–1.61 Å
Pb ×4 at 0.4899 0.3294 0.7787; neighbours 8 O at 2.44–2.88 Å
O ×4 at 0.3297 0.4391 0.3065; neighbours 1 P at 1.51 Å, 2 Pb at 2.44–2.59 Å
O ×4 at 0.8379 0.3795 0.2639; neighbours 1 P at 1.53 Å, 1 Cu at 2.02 Å, 2 Pb at 2.59–2.88 Å
O ×4 at 0.0287 0.6417 0.3495; neighbours 1 P at 1.51 Å, 1 Cu at 1.94 Å, 1 Pb at 2.66 Å
O ×4 at 0.1721 0.3849 0.4550; neighbours 2 P at 1.59–1.61 Å
O ×4 at 0.8794 0.3369 0.9807; neighbours 1 P at 1.53 Å, 1 Cu at 1.96 Å, 1 Pb at 2.73 Å
O ×4 at 0.3863 0.3193 0.0967; neighbours 1 P at 1.51 Å, 1 Cu at 2.25 Å, 1 Pb at 2.61 Å
O ×4 at 0.2205 0.4029 0.9016; neighbours 1 P at 1.53 Å, 1 Cu at 1.97 Å, 1 Pb at 2.66 Å
Volume 137.2 Å³ per formula unit, formation energy −527 kcal/mol

### Cu8Pr6P8O3
Space group C222 (No. 21), 50 atoms in the conventional cell
Cell: a = 5.583 Å, b = 26.088 Å, c = 5.583 Å
Pr ×8 at 0.7354 0.5503 0.2354; neighbours 3 O at 2.27–2.37 Å, 4 P at 3.08–3.17 Å, 4 Cu at 3.27–3.45 Å
Pr ×4 at 0.7500 0.7500 0.7494; neighbours 10 P at 3.01–3.82 Å, 8 Cu at 3.15–3.20 Å, 4 Pr at 3.94 Å
Cu ×4 at 0.0000 0.8464 0.0000; neighbours 4 P at 2.40 Å, 4 Cu at 2.79 Å, 4 Pr at 3.20–3.27 Å
Cu ×4 at 0.5000 0.8443 0.5000; neighbours 4 P at 2.36–2.39 Å, 4 Cu at 2.79 Å, 4 Pr at 3.15–3.45 Å
Cu ×4 at 0.5000 0.8461 0.0000; neighbours 4 P at 2.37–2.41 Å, 4 Cu at 2.79 Å, 4 Pr at 3.19–3.35 Å
Cu ×4 at 0.0000 0.8461 0.5000; neighbours 4 P at 2.37–2.41 Å, 4 Cu at 2.79 Å, 4 Pr at 3.19–3.35 Å
P ×8 at 0.2559 0.8963 0.2561; neighbours 4 Cu at 2.36–2.40 Å, 5 Pr at 3.08–3.82 Å
P ×8 at 0.7493 0.7069 0.2487; neighbours 1 P at 2.25 Å, 4 Cu at 2.39–2.41 Å, 4 Pr at 3.01 Å
O ×2 at 0.5000 0.5000 0.0000; neighbours 4 Pr at 2.27 Å
O ×2 at 0.5000 0.5000 0.5000; neighbours 4 Pr at 2.37 Å
O ×2 at 0.0000 0.5000 0.0000; neighbours 4 Pr at 2.37 Å
Volume 406.5 Å³ per formula unit, formation energy −813 kcal/mol

### RbCuPO4
Space group Pna2_1 (No. 33), 28 atoms in the conventional cell
Cell: a = 9.525 Å, b = 7.618 Å, c = 5.546 Å
Rb ×4 at 0.9818 0.3669 0.5091; neighbours 11 O at 2.75–3.68 Å
Cu ×4 at 0.4055 0.6138 0.5948; neighbours 4 O at 1.92–2.03 Å
P ×4 at 0.6691 0.6170 0.5031; neighbours 4 O at 1.52–1.56 Å
O ×4 at 0.4156 0.5260 0.1407; neighbours 1 P at 1.56 Å, 1 Cu at 2.03 Å, 2 Rb at 2.87–3.68 Å
O ×4 at 0.0596 0.7338 0.4797; neighbours 1 P at 1.55 Å, 1 Cu at 1.98 Å, 3 Rb at 2.75–3.06 Å
O ×4 at 0.7044 0.1767 0.1496; neighbours 1 P at 1.52 Å, 1 Cu at 1.93 Å, 3 Rb at 2.93–3.61 Å
O ×4 at 0.7823 0.0488 0.7554; neighbours 1 P at 1.54 Å, 1 Cu at 1.92 Å, 3 Rb at 3.20–3.37 Å
Volume 100.6 Å³ per formula unit, formation energy −337 kcal/mol